## Relaxed crystal structures (computed, ±0.05 eV/atom)

CaMg6BiO8
Space group P4/mmm (No. 123), 16 atoms in the conventional cell
Cell: a = 4.538 Å, c = 8.951 Å
Ca ×1 at 0.0000 0.0000 0.0000; neighbours 6 O at 2.15–2.27 Å
Mg ×1 at 0.5000 0.5000 0.0000; neighbours 6 O at 2.21–2.27 Å
Mg ×1 at 0.5000 0.5000 0.5000; neighbours 6 O at 2.26 Å
Mg ×4 at 0.5000 0.0000 0.7580; neighbours 6 O at 2.17–2.31 Å
Bi ×1 at 0.0000 0.0000 0.5000; neighbours 6 O at 2.27–2.32 Å
O ×2 at 0.0000 0.0000 0.7596; neighbours 1 Ca at 2.15 Å, 4 Mg at 2.27 Å, 1 Bi at 2.32 Å
O ×2 at 0.5000 0.5000 0.7529; neighbours 6 Mg at 2.21–2.27 Å
O ×2 at 0.5000 0.0000 0.0000; neighbours 4 Mg at 2.17–2.27 Å, 2 Ca at 2.27 Å
O ×2 at 0.5000 0.0000 0.5000; neighbours 4 Mg at 2.27–2.31 Å, 2 Bi at 2.27 Å
Volume 184.4 Å³ per formula unit, formation energy −2.441 eV/atom

---

PmSm3
Space group I4/mmm (No. 139), 8 atoms in the conventional cell
Cell: a = 5.040 Å, c = 10.076 Å
Pm ×2 at 0.5000 0.5000 0.5000; neighbours 12 Sm at 3.56 Å
Sm ×4 at 0.5000 0.0000 0.7500; neighbours 4 Pm at 3.56 Å, 8 Sm at 3.56 Å
Sm ×2 at 0.0000 0.0000 0.5000; neighbours 8 Sm at 3.56 Å, 4 Pm at 3.56 Å
Volume 128.0 Å³ per formula unit, formation energy 0.013 eV/atom